# Relaxed crystal structures (computed, ±1.2 kcal/mol per atom)

NaAgTe5O14
Space group P2_1/c (No. 14), 84 atoms in the conventional cell
Cell: a = 6.619 Å, b = 24.599 Å, c = 7.273 Å, β = 110.78 °
Na ×4 at 0.4524 0.3737 0.7358; neighbours 8 O at 2.23–2.75 Å
Ag ×4 at 0.9812 0.0667 0.8466; neighbours 6 O at 2.46–2.63 Å
Te ×4 at 0.4362 0.1254 0.7286; neighbours 6 O at 1.87–1.94 Å
Te ×4 at 0.9023 0.3109 0.6050; neighbours 4 O at 1.88–2.19 Å
Te ×4 at 0.3712 0.2509 0.9504; neighbours 6 O at 1.87–1.93 Å
Te ×4 at 0.9734 0.4285 0.8348; neighbours 5 O at 1.84–2.35 Å
Te ×2 at 0.5000 0.5000 0.5000; neighbours 6 O at 1.87–1.95 Å
Te ×2 at 0.5000 0.5000 0.0000; neighbours 6 O at 1.90–1.92 Å
O ×4 at 0.1458 0.1055 0.5930; neighbours 2 Te at 1.89–2.00 Å, 1 Ag at 2.63 Å
O ×4 at 0.0736 0.2626 0.8669; neighbours 2 Te at 1.87–2.19 Å
O ×4 at 0.2089 0.9830 0.9395; neighbours 2 Te at 1.87–2.35 Å, 2 Ag at 2.50–2.62 Å
O ×4 at 0.3758 0.2759 0.7000; neighbours 2 Te at 1.92 Å, 1 Na at 2.45 Å
O ×4 at 0.4253 0.1741 0.5194; neighbours 2 Te at 1.91 Å, 1 Na at 2.44 Å
O ×4 at 0.4774 0.9738 0.7403; neighbours 2 Te at 1.92–1.95 Å, 1 Na at 2.50 Å
O ×4 at 0.7254 0.1433 0.8621; neighbours 2 Te at 1.87–2.07 Å, 1 Ag at 2.56 Å
O ×4 at 0.3221 0.7561 0.9574; neighbours 2 Te at 1.91–1.94 Å
O ×4 at 0.4557 0.9254 0.4177; neighbours 2 Te at 1.92 Å, 1 Na at 2.69 Å
O ×4 at 0.1951 0.4926 0.8990; neighbours 2 Te at 1.90–2.09 Å, 1 Ag at 2.53 Å
O ×4 at 0.2073 0.8534 0.7377; neighbours 2 Te at 1.88–2.16 Å, 1 Na at 2.25 Å
O ×4 at 0.3292 0.1760 0.8737; neighbours 2 Te at 1.92 Å, 1 Na at 2.75 Å
O ×4 at 0.4258 0.0754 0.9277; neighbours 2 Te at 1.92–1.94 Å, 1 Na at 2.52 Å
O ×4 at 0.1090 0.3959 0.6816; neighbours 1 Te at 1.84 Å, 1 Na at 2.23 Å, 1 Ag at 2.46 Å
Volume 276.8 Å³ per formula unit, formation energy -540 kcal/mol

---

Sr2MgZn2Sn2P4O16
Space group P1 (No. 1), 27 atoms in the conventional cell
Cell: a = 6.574 Å, b = 7.938 Å, c = 8.490 Å, α = 73.77 °, β = 77.87 °, γ = 66.32 °
Sr ×1 at 0.6390 0.6351 0.1127; neighbours 8 O at 2.41–3.18 Å
Sr ×1 at 0.3579 0.3533 0.8907; neighbours 8 O at 2.43–3.15 Å
Mg ×1 at 0.9811 0.0346 0.0089; neighbours 5 O at 1.99–2.19 Å
Zn ×1 at 0.3671 0.2848 0.4678; neighbours 3 O at 1.89–2.14 Å, 1 Sn at 2.55 Å
Zn ×1 at 0.6189 0.7188 0.5415; neighbours 3 O at 1.91–2.07 Å, 1 Sn at 2.55 Å
Sn ×1 at 0.8990 0.8850 0.4658; neighbours 2 O at 2.14–2.16 Å, 1 Zn at 2.55 Å, 1 Sn at 2.80 Å
Sn ×1 at 0.0996 0.1094 0.5255; neighbours 2 O at 2.12–2.14 Å, 1 Zn at 2.55 Å, 1 Sn at 2.80 Å
P ×1 at 0.8651 0.3679 0.7809; neighbours 4 O at 1.51–1.58 Å
P ×1 at 0.1513 0.6281 0.2130; neighbours 4 O at 1.50–1.59 Å
P ×1 at 0.4605 0.9595 0.7809; neighbours 4 O at 1.50–1.60 Å
P ×1 at 0.5291 0.0407 0.2199; neighbours 4 O at 1.50–1.60 Å
O ×1 at 0.2635 0.6228 0.0375; neighbours 1 P at 1.52 Å, 2 Sr at 2.57–2.72 Å
O ×1 at 0.6504 0.4839 0.6934; neighbours 1 P at 1.55 Å, 1 Zn at 1.91 Å, 1 Sr at 2.62 Å
O ×1 at 0.0681 0.8419 0.2275; neighbours 1 P at 1.59 Å, 1 Mg at 2.07 Å, 1 Sn at 2.14 Å
O ×1 at 0.6401 0.1082 0.3286; neighbours 1 P at 1.60 Å, 1 Zn at 2.14 Å, 1 Sn at 2.16 Å
O ×1 at 0.3363 0.5266 0.3334; neighbours 1 P at 1.56 Å, 1 Zn at 1.89 Å, 1 Sr at 2.67 Å
O ×1 at 0.4928 0.8582 0.3249; neighbours 1 P at 1.55 Å, 1 Zn at 2.01 Å, 1 Sr at 2.64 Å
O ×1 at 0.5110 0.1351 0.6729; neighbours 1 P at 1.56 Å, 1 Zn at 1.99 Å, 1 Sr at 2.65 Å
O ×1 at 0.6893 0.9980 0.0654; neighbours 1 P at 1.53 Å, 1 Mg at 1.99 Å, 2 Sr at 2.94–3.00 Å
O ×1 at 0.9276 0.1617 0.7577; neighbours 1 P at 1.58 Å, 1 Sn at 2.12 Å, 1 Mg at 2.13 Å
O ×1 at 0.2945 0.0185 0.9283; neighbours 1 P at 1.52 Å, 1 Mg at 1.99 Å, 2 Sr at 2.78–3.18 Å
O ×1 at 0.8112 0.3404 0.9700; neighbours 1 P at 1.54 Å, 1 Mg at 2.19 Å, 2 Sr at 2.66–3.15 Å
O ×1 at 0.0538 0.4391 0.7147; neighbours 1 P at 1.51 Å, 1 Sr at 2.51 Å
O ×1 at 0.9585 0.5609 0.2609; neighbours 1 P at 1.50 Å, 1 Sr at 2.46 Å
O ×1 at 0.6705 0.7965 0.8283; neighbours 1 P at 1.50 Å, 1 Sr at 2.41 Å
O ×1 at 0.3517 0.8926 0.6700; neighbours 1 P at 1.60 Å, 1 Zn at 2.07 Å, 1 Sn at 2.14 Å
O ×1 at 0.3120 0.1982 0.1788; neighbours 1 P at 1.50 Å, 1 Sr at 2.43 Å
Volume 387.1 Å³ per formula unit, formation energy -1539 kcal/mol

---

Li3Fe2Si2O8
Space group P1 (No. 1), 15 atoms in the conventional cell
Cell: a = 5.150 Å, b = 5.201 Å, c = 6.360 Å, α = 91.52 °, β = 90.17 °, γ = 91.98 °
Li ×1 at 0.8078 0.8254 0.2503; neighbours 4 O at 1.96–2.15 Å
Li ×1 at 0.3123 0.6871 0.4988; neighbours 4 O at 1.92–2.02 Å
Li ×1 at 0.6923 0.3052 0.0023; neighbours 4 O at 1.83–2.06 Å
Fe ×1 at 0.6842 0.3140 0.5143; neighbours 4 O at 1.92–2.03 Å
Fe ×1 at 0.3189 0.6731 0.9905; neighbours 4 O at 1.85–1.92 Å
Si ×1 at 0.1800 0.1851 0.2527; neighbours 4 O at 1.60–1.67 Å
Si ×1 at 0.8254 0.8280 0.7463; neighbours 4 O at 1.60–1.67 Å
O ×1 at 0.1331 0.7635 0.7568; neighbours 1 Si at 1.63 Å, 1 Fe at 1.85 Å, 1 Li at 1.92 Å
O ×1 at 0.7739 0.1291 0.7593; neighbours 1 Si at 1.60 Å, 1 Li at 1.83 Å, 1 Fe at 1.92 Å
O ×1 at 0.2247 0.8695 0.2334; neighbours 1 Si at 1.67 Å, 1 Fe at 1.90 Å, 2 Li at 2.02–2.15 Å
O ×1 at 0.8645 0.2029 0.2509; neighbours 1 Si at 1.63 Å, 2 Li at 1.91–1.97 Å, 1 Fe at 2.00 Å
O ×1 at 0.3040 0.3155 0.4616; neighbours 1 Si at 1.60 Å, 1 Li at 1.94 Å, 1 Fe at 1.99 Å
O ×1 at 0.3085 0.3234 0.0491; neighbours 1 Si at 1.63 Å, 1 Fe at 1.87 Å, 1 Li at 2.00 Å
O ×1 at 0.7035 0.7041 0.5273; neighbours 1 Si at 1.63 Å, 2 Li at 1.96–2.02 Å, 1 Fe at 2.03 Å
O ×1 at 0.6888 0.6960 0.9563; neighbours 1 Si at 1.67 Å, 1 Fe at 1.92 Å, 2 Li at 2.05 Å
Volume 170.2 Å³ per formula unit, formation energy -852 kcal/mol

---

Sr2CeSiO6
Space group Fm-3m (No. 225), 40 atoms in the conventional cell
Cell: a = 7.967 Å
Sr ×8 at 0.2500 0.7500 0.2500; neighbours 12 O at 2.82 Å
Ce ×4 at 0.0000 0.0000 0.5000; neighbours 6 O at 2.19 Å
Si ×4 at 0.0000 0.0000 0.0000; neighbours 6 O at 1.80 Å
O ×24 at 0.7746 0.5000 0.5000; neighbours 1 Si at 1.80 Å, 1 Ce at 2.19 Å, 4 Sr at 2.82 Å
Volume 126.4 Å³ per formula unit, formation energy -770 kcal/mol
Same arrangement of atoms: K2HgFeF6, Ba2SmVO6, Ba2HoSbO6, Cs2TlYCl6

---

Mg2CePr
Space group Fm-3m (No. 225), 16 atoms in the conventional cell
Cell: a = 7.759 Å
Ce ×4 at 0.5000 0.5000 0.5000; neighbours 8 Mg at 3.36 Å, 6 Pr at 3.88 Å
Pr ×4 at 0.0000 0.0000 0.0000; neighbours 8 Mg at 3.36 Å, 6 Ce at 3.88 Å
Mg ×8 at 0.2500 0.7500 0.2500; neighbours 4 Pr at 3.36 Å, 4 Ce at 3.36 Å
Volume 116.8 Å³ per formula unit, formation energy -10 kcal/mol
Same arrangement of atoms: PmDyTl2, LiNdTl2, CaLaCd2, KTl2Bi

---

Na3Cl
Space group P4/mmm (No. 123), 4 atoms in the conventional cell
Cell: a = 3.498 Å, c = 9.478 Å
Na ×1 at 0.5000 0.5000 0.5000; neighbours 12 Na at 3.50–3.95 Å
Na ×2 at 0.0000 0.0000 0.8248; neighbours 4 Cl at 2.98 Å, 9 Na at 3.32–3.95 Å
Cl ×1 at 0.5000 0.5000 0.0000; neighbours 8 Na at 2.98 Å
Volume 116.0 Å³ per formula unit, formation energy -84 kcal/mol